Relaxed crystal structures (calculated, ±6 kJ/mol per atom)

K7Fe5O16
Space group P1 (No. 1), 28 atoms in the conventional cell
Cell: a = 5.719 Å, b = 9.170 Å, c = 9.419 Å, α = 86.39 °, β = 88.09 °, γ = 85.12 °
K ×1 at 0.7536 0.1915 0.4797; neighbours 8 O at 2.60–3.55 Å
K ×1 at 0.7718 0.3367 0.0140; neighbours 8 O at 2.67–3.52 Å
K ×1 at 0.2645 0.9345 0.4474; neighbours 7 O at 2.67–3.24 Å
K ×1 at 0.1985 0.6532 0.0364; neighbours 6 O at 2.65–2.94 Å
K ×1 at 0.2075 0.4008 0.6686; neighbours 9 O at 2.64–3.53 Å
K ×1 at 0.7378 0.8842 0.8527; neighbours 8 O at 2.69–3.01 Å
K ×1 at 0.7353 0.6346 0.3799; neighbours 7 O at 2.67–3.22 Å
Fe ×1 at 0.3219 0.3867 0.2973; neighbours 4 O at 1.64–1.71 Å
Fe ×1 at 0.2230 0.0526 0.7828; neighbours 4 O at 1.63–1.72 Å
Fe ×1 at 0.6717 0.5675 0.7326; neighbours 4 O at 1.64–1.66 Å
Fe ×1 at 0.7914 0.9553 0.1943; neighbours 4 O at 1.69–1.85 Å
Fe ×1 at 0.2765 0.1400 0.0844; neighbours 4 O at 1.80–1.96 Å
O ×1 at 0.2195 0.3430 0.1376; neighbours 2 Fe at 1.71–1.96 Å, 3 K at 2.85–3.33 Å
O ×1 at 0.1596 0.1921 0.8958; neighbours 2 Fe at 1.72–1.94 Å, 2 K at 2.73–2.80 Å
O ×1 at 0.5728 0.7202 0.6455; neighbours 1 Fe at 1.64 Å, 3 K at 2.77–3.10 Å
O ×1 at 0.7183 0.9286 0.3692; neighbours 1 Fe at 1.69 Å, 4 K at 2.67–3.24 Å
O ×1 at 0.2586 0.2598 0.4204; neighbours 1 Fe at 1.64 Å, 4 K at 2.74–3.03 Å
O ×1 at 0.2538 0.9030 0.8872; neighbours 1 Fe at 1.64 Å, 3 K at 2.65–3.00 Å
O ×1 at 0.7335 0.4394 0.6164; neighbours 1 Fe at 1.66 Å, 4 K at 2.67–3.08 Å
O ×1 at 0.7937 0.7871 0.1295; neighbours 1 Fe at 1.69 Å, 3 K at 2.67–2.72 Å
O ×1 at 0.2082 0.5512 0.3358; neighbours 1 Fe at 1.65 Å, 4 K at 2.77–3.34 Å
O ×1 at 0.4624 0.0842 0.6909; neighbours 1 Fe at 1.63 Å, 4 K at 2.74–3.13 Å
O ×1 at 0.4748 0.5102 0.8511; neighbours 1 Fe at 1.65 Å, 3 K at 2.64–2.68 Å
O ×1 at 0.0782 0.0338 0.1917; neighbours 2 Fe at 1.80–1.85 Å, 3 K at 2.74–3.55 Å
O ×1 at 0.9127 0.5902 0.8191; neighbours 1 Fe at 1.66 Å, 4 K at 2.74–3.02 Å
O ×1 at 0.5877 0.0828 0.0875; neighbours 2 Fe at 1.81–1.85 Å, 2 K at 2.68–3.01 Å
O ×1 at 0.6084 0.3894 0.2764; neighbours 1 Fe at 1.65 Å, 3 K at 2.66 Å
O ×1 at 0.0043 0.0473 0.6758; neighbours 1 Fe at 1.64 Å, 4 K at 2.60–3.53 Å
Volume 491.0 Å³ per formula unit, formation energy -3849 kJ/mol

Cu2Cr3TaS8
Space group Pmna (No. 53), 28 atoms in the conventional cell
Cell: a = 7.058 Å, b = 6.958 Å, c = 9.903 Å
Ta ×2 at 0.5000 0.0000 0.5000; neighbours 6 S at 2.44 Å
Cr ×4 at 0.7500 0.2448 0.2500; neighbours 6 S at 2.38–2.42 Å
Cr ×2 at 0.5000 0.5000 0.5000; neighbours 6 S at 2.39–2.41 Å
Cu ×4 at 0.5000 0.2655 0.8733; neighbours 4 S at 2.24–2.28 Å
S ×8 at 0.7397 0.2536 0.4930; neighbours 1 Cu at 2.27 Å, 2 Cr at 2.41 Å, 1 Ta at 2.45 Å
S ×4 at 0.5000 0.0068 0.2539; neighbours 1 Cu at 2.28 Å, 2 Cr at 2.42 Å, 1 Ta at 2.44 Å
S ×4 at 0.5000 0.5262 0.7403; neighbours 1 Cu at 2.24 Å, 3 Cr at 2.38 Å
Volume 243.2 Å³ per formula unit, formation energy -1214 kJ/mol

Tl3TaS4
Space group I-43m (No. 217), 16 atoms in the conventional cell
Cell: a = 7.606 Å
Ta ×2 at 0.0000 0.0000 0.0000; neighbours 4 S at 2.28 Å
Tl ×6 at 0.0000 0.5000 0.5000; neighbours 4 S at 3.11 Å
S ×8 at 0.8272 0.8272 0.8272; neighbours 1 Ta at 2.28 Å, 3 Tl at 3.11 Å
Volume 220.0 Å³ per formula unit, formation energy -530 kJ/mol

MgCuLaFeO6
Space group Pc (No. 7), 20 atoms in the conventional cell
Cell: a = 5.150 Å, b = 5.308 Å, c = 9.329 Å, β = 123.40 °
La ×2 at 0.7609 0.7143 0.7499; neighbours 12 O at 2.33–3.23 Å
Mg ×2 at 0.2218 0.1933 0.7541; neighbours 6 O at 2.09–2.25 Å
Fe ×2 at 0.9969 0.2421 0.9980; neighbours 6 O at 1.82–1.93 Å
Cu ×2 at 0.5038 0.2564 0.5000; neighbours 6 O at 1.91–2.27 Å
O ×2 at 0.6430 0.7379 0.2771; neighbours 1 Fe at 1.86 Å, 1 Mg at 2.09 Å, 1 Cu at 2.27 Å, 2 La at 2.52–3.01 Å
O ×2 at 0.8750 0.5418 0.0601; neighbours 1 Fe at 1.91 Å, 1 Cu at 1.98 Å, 1 Mg at 2.21 Å, 2 La at 2.54–2.77 Å
O ×2 at 0.2424 0.5549 0.4440; neighbours 1 Fe at 1.93 Å, 1 Cu at 1.95 Å, 1 Mg at 2.17 Å, 2 La at 2.55–2.76 Å
O ×2 at 0.2935 0.2044 0.2255; neighbours 1 Fe at 1.82 Å, 1 Cu at 2.18 Å, 1 Mg at 2.18 Å, 2 La at 2.33–2.91 Å
O ×2 at 0.1723 0.0117 0.4393; neighbours 1 Fe at 1.86 Å, 1 Cu at 1.96 Å, 1 Mg at 2.17 Å, 2 La at 2.37–3.23 Å
O ×2 at 0.7904 0.0107 0.0521; neighbours 1 Fe at 1.87 Å, 1 Cu at 1.91 Å, 1 Mg at 2.25 Å, 2 La at 2.42–3.16 Å
Volume 106.4 Å³ per formula unit, formation energy -1994 kJ/mol

MgFeVP4O14
Space group P1 (No. 1), 21 atoms in the conventional cell
Cell: a = 4.996 Å, b = 6.928 Å, c = 7.957 Å, α = 90.42 °, β = 90.29 °, γ = 106.38 °
Mg ×1 at 0.2958 0.0667 0.2989; neighbours 5 O at 2.00–2.10 Å
V ×1 at 0.8081 0.2858 0.5082; neighbours 6 O at 1.88–2.14 Å
Fe ×1 at 0.1949 0.7115 0.9774; neighbours 6 O at 1.91–2.28 Å
P ×1 at 0.6142 0.4913 0.8095; neighbours 4 O at 1.50–1.60 Å
P ×1 at 0.7546 0.8959 0.2381; neighbours 4 O at 1.51–1.58 Å
P ×1 at 0.2337 0.0996 0.7170; neighbours 4 O at 1.49–1.59 Å
P ×1 at 0.3933 0.5075 0.3130; neighbours 4 O at 1.49–1.61 Å
O ×1 at 0.9749 0.1654 0.6793; neighbours 1 P at 1.52 Å, 1 V at 1.91 Å
O ×1 at 0.8924 0.0787 0.3498; neighbours 1 P at 1.53 Å, 1 V at 2.04 Å, 1 Mg at 2.08 Å
O ×1 at 0.8361 0.5243 0.9440; neighbours 1 P at 1.51 Å, 1 Fe at 1.91 Å
O ×1 at 0.7360 0.4962 0.6349; neighbours 1 P at 1.52 Å, 1 V at 1.88 Å
O ×1 at 0.5534 0.3465 0.3125; neighbours 1 P at 1.54 Å, 1 Mg at 2.00 Å, 1 V at 2.12 Å
O ×1 at 0.4018 0.0895 0.5557; neighbours 1 P at 1.55 Å, 1 Mg at 2.10 Å, 1 V at 2.14 Å
O ×1 at 0.4288 0.2643 0.8383; neighbours 2 P at 1.59 Å
O ×1 at 0.6201 0.7165 0.3606; neighbours 2 P at 1.58–1.61 Å
O ×1 at 0.5219 0.9370 0.1362; neighbours 1 P at 1.51 Å, 1 Mg at 2.08 Å, 1 Fe at 2.28 Å
O ×1 at 0.4327 0.6306 0.8208; neighbours 1 P at 1.50 Å, 1 Fe at 1.91 Å
O ×1 at 0.2863 0.5266 0.1396; neighbours 1 P at 1.50 Å, 1 Fe at 1.97 Å
O ×1 at 0.1759 0.4733 0.4462; neighbours 1 P at 1.49 Å, 1 V at 1.99 Å
O ×1 at 0.1620 0.9109 0.8170; neighbours 1 P at 1.49 Å, 1 Fe at 1.93 Å
O ×1 at 0.0025 0.8560 0.1531; neighbours 1 P at 1.51 Å, 1 Mg at 2.09 Å, 1 Fe at 2.10 Å
Volume 264.2 Å³ per formula unit, formation energy -5038 kJ/mol

CrN2
Space group P3_2 (No. 145), 9 atoms in the conventional cell
Cell: a = 5.499 Å, c = 6.027 Å
Cr ×3 at 0.4988 0.9997 0.6705; neighbours 4 N at 1.65–1.82 Å
N ×3 at 0.2252 0.7978 0.5121; neighbours 2 Cr at 1.65–1.82 Å
N ×3 at 0.7730 0.2010 0.5121; neighbours 2 Cr at 1.66–1.82 Å
Volume 52.6 Å³ per formula unit, formation energy 150 kJ/mol

PaAl3
Space group P6_3/mmc (No. 194), 8 atoms in the conventional cell
Cell: a = 6.250 Å, c = 4.571 Å
Pa ×2 at 0.3333 0.6667 0.7500; neighbours 12 Al at 3.04–3.13 Å, 8 Pa at 4.27–4.57 Å
Al ×6 at 0.1475 0.2950 0.2500; neighbours 6 Al at 2.77–2.79 Å, 4 Pa at 3.04–3.13 Å
Volume 77.3 Å³ per formula unit, formation energy -142 kJ/mol

Zr9Mo4S
Space group P6_3/mmc (No. 194), 28 atoms in the conventional cell
Cell: a = 8.689 Å, c = 8.599 Å
Zr ×6 at 0.0803 0.5402 0.7500; neighbours 2 Mo at 2.93 Å, 1 S at 3.11 Å
Zr ×12 at 0.3962 0.1981 0.5496; neighbours 1 S at 2.67 Å, 4 Mo at 2.91–3.11 Å, 2 Zr at 3.10 Å
Mo ×2 at 0.0000 0.0000 0.5000; neighbours 6 Mo at 2.70 Å, 6 Zr at 3.01 Å
Mo ×6 at 0.7823 0.8911 0.7500; neighbours 4 Mo at 2.70–2.84 Å, 8 Zr at 2.91–3.11 Å
S ×2 at 0.6667 0.3333 0.7500; neighbours 9 Zr at 2.67–3.11 Å
Volume 281.1 Å³ per formula unit, formation energy -405 kJ/mol